# Crystal structures of AcCe3 (computed, from a machine-learned potential, ±3 kJ/mol)

A) Pm-3m, 141.2 Å³ per formula unit, energy above the lowest 0.0 kJ/mol
   Ac: 12 Ce at 3.68 Å, 6 Ac at 5.21 Å
   Ce: 8 Ce at 3.68 Å, 4 Ac at 3.68 Å
B) I4/mmm, 141.7 Å³ per formula unit, energy above the lowest 0.5 kJ/mol
   Ac: 14 Ce at 3.68–5.20 Å, 4 Ac at 5.22 Å
   Ce: 8 Ce at 3.68 Å, 4 Ac at 3.68 Å
   Ce: 8 Ce at 3.68 Å, 6 Ac at 3.69–5.20 Å
C) P6_3/mmc, 143.5 Å³ per formula unit, energy above the lowest 5.5 kJ/mol
   Ac: 12 Ce at 3.71 Å, 6 Ac at 5.24 Å
   Ce: 8 Ce at 3.63–3.80 Å, 4 Ac at 3.71 Å

* * *

# Mixtures of solids and their lowest-energy products at 0 K

AcCl3 + Pm: no products of lower energy found
K2Se + Ag: no products of lower energy found